Crystal structures of Ca2Mn3O8 (computed, ±8 kJ/mol)

A) P6_3mc, 154.7 Å³ per formula unit, energy above the lowest 165.7 kJ/mol; a = 5.846 Å, c = 10.457 Å
   Ca (0.667, 0.333, 0.024): 6 O at 2.28–2.37 Å
   Ca (0.667, 0.333, 0.437): 4 O at 2.13–2.24 Å
   Mn (0.672, 0.836, 0.246): 6 O at 1.87–1.98 Å
   O (0.847, 0.153, 0.154): 2 Mn at 1.87 Å, 1 Ca at 2.28 Å
   O (0.521, 0.479, 0.846): 2 Mn at 1.92 Å, 2 Ca at 2.13–2.37 Å
   O (0.000, 0.000, 0.342): 3 Mn at 1.94 Å
   O (0.333, 0.667, 0.151): 3 Mn at 1.98 Å, 1 Ca at 2.24 Å

B) C2/m, 148.5 Å³ per formula unit, energy above the lowest 0.0 kJ/mol; a = 10.991 Å, b = 5.824 Å, c = 4.929 Å, β = 109.7 °
   Ca (0.275, 0.000, 0.334): 6 O at 2.25–2.41 Å
   Mn (0.500, 0.500, 0.500): 6 O at 1.89–1.91 Å
   Mn (0.500, 0.759, 0.000): 6 O at 1.86–2.00 Å, 1 Mn at 2.81 Å
   O (0.103, 0.500, 0.961): 2 Mn at 1.86 Å, 1 Ca at 2.28 Å
   O (0.097, 0.000, 0.902): 3 Mn at 1.91–2.00 Å, 1 Ca at 2.36 Å
   O (0.399, 0.278, 0.608): 2 Mn at 1.89 Å, 2 Ca at 2.25–2.41 Å


Relaxed crystal structures (±0.03 eV/atom)

### Ca4Mn2O7
Space group Cmce (No. 64), 52 atoms in the conventional cell
Cell: a = 12.205 Å, b = 5.294 Å, c = 9.980 Å
Ca ×16 at 0.6516 0.2106 0.8749; neighbours 8 O at 2.27–2.99 Å
Mn ×8 at 0.0000 0.7308 0.6247; neighbours 5 O at 1.83–2.01 Å
O ×4 at 0.5000 0.5000 0.5000; neighbours 2 Mn at 1.89 Å, 4 Ca at 2.50 Å
O ×8 at 0.5000 0.0845 0.3012; neighbours 2 Mn at 1.83–2.01 Å, 4 Ca at 2.27–2.99 Å
O ×16 at 0.8398 0.2311 0.8803; neighbours 1 Mn at 1.96 Å, 5 Ca at 2.30–2.76 Å
Volume 161.2 Å³ per formula unit, formation energy -2.829 eV/atom

---

### CaMn4O8
Space group P2_1/c (No. 14), 52 atoms in the conventional cell
Cell: a = 9.079 Å, b = 5.980 Å, c = 13.478 Å, β = 130.56 °
Ca ×4 at 0.4099 0.8631 0.6610; neighbours 7 O at 2.25–2.91 Å
Mn ×4 at 0.3184 0.8864 0.4002; neighbours 6 O at 1.86–1.98 Å
Mn ×4 at 0.3167 0.3815 0.4087; neighbours 6 O at 1.87–2.15 Å
Mn ×4 at 0.0263 0.8661 0.6046; neighbours 6 O at 1.85–1.97 Å
Mn ×4 at 0.0372 0.3656 0.6099; neighbours 6 O at 1.90–2.15 Å
O ×4 at 0.7503 0.1526 0.2189; neighbours 3 Mn at 1.87–2.14 Å, 1 Ca at 2.79 Å
O ×4 at 0.7434 0.6319 0.2086; neighbours 3 Mn at 1.88–1.98 Å, 1 Ca at 2.66 Å
O ×4 at 0.0903 0.1229 0.8859; neighbours 3 Mn at 1.85–1.95 Å
O ×4 at 0.0959 0.5999 0.8802; neighbours 3 Mn at 1.86–2.05 Å, 1 Ca at 2.91 Å
O ×4 at 0.4196 0.8615 0.0265; neighbours 3 Mn at 1.95–1.98 Å, 1 Ca at 2.30 Å
O ×4 at 0.4279 0.3986 0.0404; neighbours 3 Mn at 1.89–2.15 Å, 1 Ca at 2.25 Å
O ×4 at 0.1556 0.3908 0.0875; neighbours 3 Mn at 1.97–2.01 Å, 1 Ca at 2.35 Å
O ×4 at 0.1481 0.8543 0.0755; neighbours 3 Mn at 1.90–2.15 Å, 1 Ca at 2.26 Å
Volume 139.0 Å³ per formula unit, formation energy -2.146 eV/atom

---

### CaMn2O4
Space group P2_1/c (No. 14), 28 atoms in the conventional cell
Cell: a = 5.584 Å, b = 5.792 Å, c = 10.589 Å, β = 91.70 °
Ca ×4 at 0.3291 0.9143 0.1093; neighbours 6 O at 2.24–2.50 Å
Mn ×4 at 0.6398 0.4485 0.1185; neighbours 5 O at 1.88–2.22 Å, 1 Mn at 2.75 Å
Mn ×4 at 0.1301 0.4115 0.1396; neighbours 6 O at 1.89–2.48 Å, 1 Mn at 2.75 Å
O ×4 at 0.8855 0.5639 0.2291; neighbours 3 Mn at 1.90–2.45 Å, 1 Ca at 2.29 Å
O ×4 at 0.3932 0.5666 0.2214; neighbours 2 Mn at 1.91 Å, 2 Ca at 2.36–2.50 Å
O ×4 at 0.8819 0.2957 0.0320; neighbours 3 Mn at 1.88–2.48 Å, 1 Ca at 2.24 Å
O ×4 at 0.3849 0.2814 0.0302; neighbours 3 Mn at 1.94–2.22 Å, 2 Ca at 2.31–2.48 Å
Volume 85.6 Å³ per formula unit, formation energy -2.381 eV/atom


Relaxed crystal structures (±5 kJ/mol per atom)

Ca3Mn2WO9
Space group P2_1/c (No. 14), 60 atoms in the conventional cell
Cell: a = 7.870 Å, b = 5.417 Å, c = 17.725 Å, β = 116.08 °
Ca ×4 at 0.5794 0.4671 0.3348; neighbours 10 O at 2.29–3.13 Å
Ca ×4 at 0.2676 0.4499 0.9982; neighbours 8 O at 2.31–2.88 Å
Ca ×4 at 0.8889 0.4440 0.6542; neighbours 9 O at 2.31–2.95 Å
Mn ×2 at 0.0000 0.5000 0.5000; neighbours 6 O at 1.88–2.12 Å
Mn ×4 at 0.6632 0.5078 0.1660; neighbours 6 O at 1.91–2.19 Å
Mn ×2 at 0.5000 0.5000 0.5000; neighbours 6 O at 1.94–2.13 Å
W ×4 at 0.1628 0.5094 0.1674; neighbours 6 O at 1.87–1.96 Å
O ×4 at 0.9385 0.3041 0.3939; neighbours 1 W at 1.90 Å, 1 Mn at 2.02 Å, 3 Ca at 2.33–2.79 Å
O ×4 at 0.6074 0.2973 0.0712; neighbours 2 Mn at 1.92–1.99 Å, 3 Ca at 2.33–2.54 Å
O ×4 at 0.2864 0.2785 0.7361; neighbours 1 W at 1.95 Å, 1 Mn at 1.98 Å, 3 Ca at 2.40–2.95 Å
O ×4 at 0.6307 0.0267 0.3603; neighbours 1 W at 1.90 Å, 1 Mn at 2.15 Å, 4 Ca at 2.31–3.13 Å
O ×4 at 0.2567 0.0249 0.0233; neighbours 2 Mn at 1.88–2.13 Å, 3 Ca at 2.29–2.87 Å
O ×4 at 0.9673 0.0177 0.7017; neighbours 1 W at 1.89 Å, 1 Mn at 2.19 Å, 2 Ca at 2.33–2.44 Å
O ×4 at 0.6909 0.2174 0.2346; neighbours 1 Mn at 1.94 Å, 1 W at 1.96 Å, 3 Ca at 2.36–2.68 Å
O ×4 at 0.3685 0.2065 0.9021; neighbours 2 Mn at 1.91–1.94 Å, 3 Ca at 2.31–2.61 Å
O ×4 at 0.0198 0.1806 0.5724; neighbours 1 W at 1.87 Å, 1 Mn at 2.12 Å, 3 Ca at 2.40–2.88 Å
Volume 169.7 Å³ per formula unit, formation energy -3951 kJ/mol

---

CaYMn2O6
Space group Pmn2_1 (No. 31), 20 atoms in the conventional cell
Cell: a = 7.451 Å, b = 5.424 Å, c = 5.253 Å
Ca ×2 at 0.5000 0.3001 0.5105; neighbours 9 O at 2.30–3.01 Å
Y ×2 at 0.5000 0.8114 0.9854; neighbours 9 O at 2.26–3.08 Å
Mn ×4 at 0.7500 0.2541 0.9995; neighbours 6 O at 1.92–1.96 Å
O ×4 at 0.7030 0.5502 0.8015; neighbours 2 Mn at 1.94 Å, 1 Y at 2.29 Å, 2 Ca at 2.54–2.60 Å
O ×4 at 0.2926 0.0398 0.7085; neighbours 2 Mn at 1.95 Å, 1 Ca at 2.34 Å, 2 Y at 2.46–2.60 Å
O ×2 at 0.5000 0.7280 0.4061; neighbours 2 Mn at 1.93 Å, 2 Y at 2.26–3.08 Å, 1 Ca at 2.38 Å
O ×2 at 0.5000 0.2243 0.0787; neighbours 2 Mn at 1.92 Å, 1 Y at 2.29 Å, 2 Ca at 2.30–3.01 Å
Volume 106.1 Å³ per formula unit, formation energy -2718 kJ/mol

---

Ca5MnPb3
Space group P6_3/mcm (No. 193), 18 atoms in the conventional cell
Cell: a = 9.358 Å, c = 6.862 Å
Ca ×6 at 0.0000 0.2984 0.2500; neighbours 5 Pb at 3.12–3.48 Å, 2 Mn at 3.28 Å, 4 Ca at 3.71 Å
Ca ×4 at 0.6667 0.3333 0.0000; neighbours 8 Ca at 3.43–3.71 Å, 6 Pb at 3.46 Å
Mn ×2 at 0.0000 0.0000 0.5000; neighbours 6 Ca at 3.28 Å, 2 Mn at 3.43 Å
Pb ×6 at 0.6404 0.6404 0.7500; neighbours 9 Ca at 3.12–3.48 Å
Volume 260.2 Å³ per formula unit, formation energy -388 kJ/mol

---

CaMn4S8
Space group R-3m (No. 166), 39 atoms in the conventional cell
Cell: a = 7.128 Å, c = 18.201 Å
Ca ×3 at 0.0000 0.0000 0.0000; neighbours 6 S at 2.64 Å
Mn ×3 at 0.3333 0.6667 0.1667; neighbours 6 S at 2.50 Å
Mn ×9 at 0.0000 0.5000 0.0000; neighbours 6 S at 2.39–2.42 Å
S ×18 at 0.4840 0.9679 0.2585; neighbours 3 Mn at 2.39–2.50 Å, 1 Ca at 2.64 Å
S ×6 at 0.6667 0.3333 0.0695; neighbours 3 Mn at 2.42 Å
Volume 266.9 Å³ per formula unit, formation energy -1128 kJ/mol
Same arrangement of atoms: MgMn4S8, CaNi4S8, MgFe4S8, ZnMn4S8

---

CaMn2S4
Space group Fdd2 (No. 43), 56 atoms in the conventional cell
Cell: a = 10.892 Å, b = 13.448 Å, c = 7.891 Å
Ca ×8 at 0.2500 0.2500 0.5445; neighbours 8 S at 2.71–3.56 Å
Mn ×16 at 0.1461 0.3491 0.1203; neighbours 5 S at 2.32–2.58 Å
S ×16 at 0.8881 0.5917 0.4001; neighbours 3 Mn at 2.36–2.58 Å, 2 Ca at 2.84–3.56 Å
S ×16 at 0.1881 0.3697 0.8322; neighbours 2 Mn at 2.32 Å, 2 Ca at 2.71–2.86 Å
Volume 144.5 Å³ per formula unit, formation energy -836 kJ/mol

---

CaMnS2
Space group R-3m (No. 166), 12 atoms in the conventional cell
Cell: a = 3.853 Å, c = 18.712 Å
Ca ×3 at 0.3333 0.6667 0.6667; neighbours 6 S at 2.79 Å
Mn ×3 at 0.6667 0.3333 0.8333; neighbours 6 S at 2.65 Å
S ×6 at 0.0000 0.0000 0.7567; neighbours 3 Mn at 2.65 Å, 3 Ca at 2.79 Å
Volume 80.2 Å³ per formula unit, formation energy -685 kJ/mol
Same arrangement of atoms: NaDySe2, PbSnS2, HfTiN2, NaLaO2

---

CaMn2Sb2
Space group P-3m1 (No. 164), 5 atoms in the conventional cell
Cell: a = 4.535 Å, c = 7.438 Å
Ca ×1 at 0.0000 0.0000 0.0000; neighbours 6 Sb at 3.22 Å, 6 Mn at 3.84 Å
Mn ×2 at 0.3333 0.6667 0.3775; neighbours 4 Sb at 2.76–2.78 Å, 3 Mn at 3.19 Å, 3 Ca at 3.84 Å
Sb ×2 at 0.6667 0.3333 0.2509; neighbours 4 Mn at 2.76–2.78 Å, 3 Ca at 3.22 Å
Volume 132.5 Å³ per formula unit, formation energy -282 kJ/mol
Same arrangement of atoms: Mg2YbBi2, Mn2ZnAs2

---

Ca21Mn4Sb18
Space group C2/m (No. 12), 172 atoms in the conventional cell
Cell: a = 17.420 Å, b = 16.578 Å, c = 17.025 Å, β = 92.08 °
Ca ×8 at 0.3420 0.3372 0.0638; neighbours 6 Sb at 3.12–3.37 Å, 7 Ca at 3.55–4.20 Å
Ca ×8 at 0.6403 0.8651 0.4430; neighbours 6 Sb at 3.22–3.45 Å, 6 Ca at 3.63–4.25 Å, 1 Mn at 3.90 Å
Ca ×8 at 0.2535 0.8202 0.7435; neighbours 6 Sb at 3.03–3.73 Å, 2 Mn at 3.36–3.47 Å, 7 Ca at 3.74–4.25 Å
Ca ×8 at 0.4171 0.1570 0.1488; neighbours 6 Sb at 3.04–3.34 Å, 6 Ca at 3.52–4.36 Å, 2 Mn at 3.77–3.85 Å
Ca ×8 at 0.5859 0.8361 0.6447; neighbours 6 Sb at 3.13–3.45 Å, 2 Mn at 3.29–3.67 Å, 7 Ca at 3.52–4.30 Å
Ca ×8 at 0.4296 0.6702 0.6571; neighbours 6 Sb at 3.07–3.41 Å, 1 Mn at 3.44 Å, 8 Ca at 3.78–4.34 Å
Ca ×8 at 0.3883 0.8794 0.9229; neighbours 6 Sb at 3.09–3.73 Å, 7 Ca at 3.69–4.40 Å, 1 Mn at 3.72 Å
Ca ×8 at 0.4472 0.3747 0.8818; neighbours 6 Sb at 3.07–3.36 Å, 9 Ca at 3.71–4.40 Å, 1 Mn at 3.80 Å
Ca ×8 at 0.6159 0.3737 0.5574; neighbours 7 Sb at 3.08–3.92 Å, 8 Ca at 3.78–4.25 Å
Ca ×4 at 0.9042 0.0000 0.2441; neighbours 7 Sb at 3.02–3.75 Å, 10 Ca at 4.00–4.34 Å
Ca ×4 at 0.7666 0.0000 0.5876; neighbours 7 Sb at 3.23–3.57 Å, 2 Mn at 3.32 Å, 8 Ca at 3.88–4.30 Å
Ca ×4 at 0.7524 0.0000 0.9235; neighbours 7 Sb at 3.29–3.71 Å, 2 Mn at 3.50 Å, 8 Ca at 3.89–4.16 Å
Mn ×8 at 0.2334 0.8887 0.2501; neighbours 4 Sb at 2.74–2.90 Å, 7 Ca at 3.32–3.80 Å, 1 Mn at 3.69 Å
Mn ×4 at 0.5007 0.0000 0.2951; neighbours 4 Sb at 2.73–2.80 Å, 1 Mn at 2.84 Å, 4 Ca at 3.29–3.85 Å
Mn ×4 at 0.6580 0.0000 0.2572; neighbours 4 Sb at 2.78 Å, 1 Mn at 2.84 Å, 6 Ca at 3.36–3.90 Å
Sb ×4 at 0.0740 0.0000 0.9652; neighbours 1 Sb at 2.88 Å, 8 Ca at 3.12–3.60 Å
Sb ×4 at 0.7466 0.0000 0.1244; neighbours 1 Mn at 2.78 Å, 8 Ca at 3.17–3.73 Å
Sb ×8 at 0.5725 0.8580 0.2618; neighbours 2 Mn at 2.74–2.79 Å, 6 Ca at 3.10–3.41 Å
Sb ×4 at 0.7624 0.0000 0.3849; neighbours 1 Mn at 2.78 Å, 8 Ca at 3.11–3.70 Å
Sb ×4 at 0.1146 0.0000 0.2416; neighbours 2 Mn at 2.77 Å, 7 Ca at 3.12–3.71 Å
Sb ×8 at 0.2313 0.8054 0.1091; neighbours 1 Mn at 2.77 Å, 7 Ca at 3.16–3.73 Å
Sb ×4 at 0.4503 0.0000 0.0645; neighbours 1 Sb at 2.85 Å, 7 Ca at 3.04–3.54 Å
Sb ×4 at 0.5000 0.2442 0.5000; neighbours 8 Ca at 3.08–3.30 Å
Sb ×8 at 0.4196 0.6815 0.2439; neighbours 8 Ca at 3.02–3.58 Å
Sb ×4 at 0.0350 0.0000 0.4238; neighbours 1 Sb at 2.91 Å, 8 Ca at 3.21–3.75 Å
Sb ×4 at 0.5000 0.7555 0.0000; neighbours 8 Ca at 3.07–3.37 Å
Sb ×8 at 0.2419 0.1941 0.4001; neighbours 1 Mn at 2.90 Å, 8 Ca at 3.13–3.92 Å
Sb ×4 at 0.5627 0.0000 0.5559; neighbours 1 Mn at 2.80 Å, 1 Sb at 2.84 Å, 5 Ca at 3.13–3.57 Å
Sb ×4 at 0.3497 0.0000 0.2467; neighbours 3 Mn at 2.73–2.74 Å, 6 Ca at 3.33–3.53 Å
Volume 1228.3 Å³ per formula unit, formation energy -4338 kJ/mol


Crystal structures of CaMnSi2O6 (±1.5 kcal/mol)

1) C2/c, 114.0 Å³ per formula unit, relative energy 0.0 kcal/mol; a = 9.900 Å, b = 9.074 Å, c = 5.251 Å, β = 104.8 °
   Ca: 8 O at 2.32–2.73 Å
   Mn: 6 O at 2.11–2.20 Å
   Si: 4 O at 1.58–1.69 Å
   O: 1 to 2 Si at 1.58–1.69 Å, 0 to 2 Mn at 2.11–2.20 Å, 1 to 2 Ca at 2.32–2.73 Å

2) Pbca, 124.1 Å³ per formula unit, relative energy 12.0 kcal/mol; a = 5.438 Å, b = 18.873 Å, c = 9.669 Å
   Ca: 6 O at 2.26–2.40 Å
   Mn: 5 O at 2.01–2.70 Å
   Si: 4 O at 1.60–1.66 Å
   O: 1 to 2 Si at 1.60–1.66 Å, 0 to 1 Mn at 2.01–2.70 Å, 0 to 2 Ca at 2.26–2.40 Å


Crystal structures of CaMn2O4 (±5 kJ/mol)

1) Cc, 84.0 Å³ per formula unit, energy above the lowest 78.3 kJ/mol
   Ca: 4 to 6 O at 2.16–2.30 Å
   Mn: 4 to 6 O at 1.89–2.38 Å
   O: 2 to 4 Mn at 1.89–2.38 Å, 0 to 2 Ca at 2.16–2.30 Å

2) Pbcm, 75.4 Å³ per formula unit, energy above the lowest 0.0 kJ/mol
   Ca: 8 O at 2.27–2.63 Å
   Mn: 6 O at 1.90–2.45 Å
   O: 2 to 4 Mn at 1.90–2.45 Å, 2 Ca at 2.27–2.63 Å

3) Cm, 84.2 Å³ per formula unit, energy above the lowest 78.2 kJ/mol
   Ca: 4 to 6 O at 2.15–2.28 Å
   Mn: 4 to 6 O at 1.88–2.35 Å
   O: 2 to 4 Mn at 1.88–2.35 Å, 0 to 2 Ca at 2.15–2.28 Å


Relaxed crystal structures (±0.05 eV/atom)

Ca4Mn3O10
Space group Pbca (No. 61), 68 atoms in the conventional cell
Cell: a = 5.236 Å, b = 5.251 Å, c = 26.710 Å
Ca ×8 at 0.0051 0.9732 0.7041; neighbours 9 O at 2.27–2.95 Å
Ca ×8 at 0.5048 0.4635 0.4307; neighbours 12 O at 2.31–3.13 Å
Mn ×8 at 0.5006 0.4988 0.1404; neighbours 6 O at 1.88–1.92 Å
Mn ×4 at 0.0000 0.0000 0.0000; neighbours 6 O at 1.89 Å
O ×8 at 0.4577 0.0066 0.7107; neighbours 1 Mn at 1.89 Å, 5 Ca at 2.30–2.88 Å
O ×8 at 0.2113 0.7900 0.6316; neighbours 2 Mn at 1.89 Å, 4 Ca at 2.37–2.95 Å
O ×8 at 0.7124 0.7857 0.1479; neighbours 2 Mn at 1.88 Å, 4 Ca at 2.27–3.10 Å
O ×8 at 0.5637 0.9899 0.5696; neighbours 2 Mn at 1.89–1.92 Å, 4 Ca at 2.32–2.94 Å
O ×8 at 0.7919 0.2913 0.9905; neighbours 2 Mn at 1.90 Å, 4 Ca at 2.31–3.13 Å
Volume 183.6 Å³ per formula unit, formation energy -2.638 eV/atom

Re4Si7
Space group P-4m2 (No. 115), 11 atoms in the conventional cell
Cell: a = 3.135 Å, c = 15.446 Å
Re ×2 at 0.0000 0.5000 0.8777; neighbours 10 Si at 2.53–2.84 Å, 4 Re at 3.14 Å
Re ×2 at 0.0000 0.5000 0.3702; neighbours 7 Si at 2.41–2.55 Å, 4 Re at 3.14 Å
Si ×2 at 0.5000 0.0000 0.7856; neighbours 5 Re at 2.41–2.63 Å, 5 Si at 2.63 Å
Si ×2 at 0.5000 0.0000 0.3065; neighbours 5 Re at 2.43–2.84 Å, 4 Si at 2.63 Å
Si ×2 at 0.5000 0.0000 0.9565; neighbours 5 Re at 2.53–2.56 Å, 5 Si at 2.59–2.64 Å
Si ×1 at 0.0000 0.0000 0.5000; neighbours 4 Re at 2.55 Å
Volume 151.9 Å³ per formula unit, formation energy -0.188 eV/atom